Relaxed crystal structure (computed, machine-learned potential, ±0.03 eV/atom)

MgFe4O4F4
Space group P1 (No. 1), 13 atoms in the conventional cell
Cell: a = 5.299 Å, b = 5.597 Å, c = 5.913 Å, α = 115.33 °, β = 109.03 °, γ = 92.19 °
Mg ×1 at 0.4670 0.8463 0.2168; neighbours 4 F at 1.87–2.01 Å, 1 O at 2.01 Å
Fe ×1 at 0.8001 0.8869 0.8182; neighbours 3 O at 1.89–1.99 Å, 2 F at 2.00–2.04 Å
Fe ×1 at 0.9668 0.5860 0.2637; neighbours 4 O at 2.05–2.25 Å, 2 F at 2.12–2.17 Å, 1 Fe at 2.67 Å
Fe ×1 at 0.0278 0.3813 0.6899; neighbours 4 O at 1.83–2.03 Å, 1 F at 2.07 Å
Fe ×1 at 0.3854 0.3382 0.2437; neighbours 3 O at 1.89–1.99 Å, 2 F at 2.17 Å, 1 Fe at 2.67 Å
O ×1 at 0.7481 0.5343 0.5139; neighbours 4 Fe at 1.95–2.25 Å
O ×1 at 0.0602 0.7319 0.0173; neighbours 3 Fe at 1.99–2.12 Å, 1 Mg at 2.01 Å
O ×1 at 0.0246 0.2228 0.9391; neighbours 4 Fe at 1.89–2.24 Å
O ×1 at 0.2101 0.4320 0.4929; neighbours 3 Fe at 1.83–2.05 Å
F ×1 at 0.4628 0.9287 0.5576; neighbours 1 Mg at 1.87 Å, 1 Fe at 2.04 Å
F ×1 at 0.5335 0.4981 0.0235; neighbours 1 Mg at 1.91 Å, 2 Fe at 2.17 Å
F ×1 at 0.8712 0.9727 0.4274; neighbours 1 Mg at 2.01 Å, 2 Fe at 2.07–2.12 Å
F ×1 at 0.5620 0.0148 0.0284; neighbours 1 Mg at 1.90 Å, 2 Fe at 2.00–2.17 Å
Volume 146.5 Å³ per formula unit, formation energy -2.102 eV/atom